Crystal structures (calculated, from a machine-learned potential, ±4 kJ/mol per atom)

Mn3B7IO13
Space group Pca2_1 (No. 29), 96 atoms in the conventional cell
Cell: a = 8.735 Å, b = 8.665 Å, c = 12.313 Å
Mn ×4 at 0.2427 0.2482 0.7539; neighbours 4 O at 2.07–2.15 Å, 2 I at 2.92–3.24 Å
Mn ×4 at 0.5004 0.4820 0.9866; neighbours 4 O at 2.11–2.16 Å, 2 I at 2.97–3.19 Å
Mn ×4 at 0.5002 0.9823 0.4903; neighbours 4 O at 2.09–2.16 Å, 2 I at 2.96–3.19 Å
B ×4 at 0.9983 0.0031 0.2422; neighbours 4 O at 1.46–1.49 Å
B ×4 at 0.2575 0.5974 0.8199; neighbours 4 O at 1.45–1.56 Å
B ×4 at 0.4058 0.7500 0.6691; neighbours 4 O at 1.45–1.55 Å
B ×4 at 0.7429 0.0992 0.3204; neighbours 4 O at 1.45–1.56 Å
B ×4 at 0.9466 0.2504 0.1437; neighbours 3 O at 1.37 Å
B ×4 at 0.7434 0.2532 0.4936; neighbours 4 O at 1.46–1.49 Å
B ×4 at 0.0019 0.5026 0.7404; neighbours 4 O at 1.46–1.49 Å
I ×4 at 0.2492 0.2494 0.4912; neighbours 6 Mn at 2.92–3.24 Å
O ×4 at 0.0967 0.5554 0.8313; neighbours 2 B at 1.46 Å, 1 Mn at 2.11 Å
O ×4 at 0.0456 0.9077 0.1505; neighbours 2 B at 1.45 Å, 1 Mn at 2.11 Å
O ×4 at 0.4587 0.5920 0.1411; neighbours 2 B at 1.37–1.49 Å, 1 Mn at 2.16 Å
O ×4 at 0.0884 0.9605 0.3374; neighbours 2 B at 1.46 Å, 1 Mn at 2.09 Å
O ×4 at 0.7728 0.2504 0.7526; neighbours 3 B at 1.55 Å
O ×4 at 0.4677 0.1679 0.7169; neighbours 2 B at 1.37–1.49 Å, 1 Mn at 2.13 Å
O ×4 at 0.6226 0.1751 0.5588; neighbours 2 B at 1.37–1.49 Å, 1 Mn at 2.16 Å
O ×4 at 0.0300 0.3400 0.7168; neighbours 2 B at 1.46 Å, 1 Mn at 2.07 Å
O ×4 at 0.6856 0.1380 0.9231; neighbours 2 B at 1.45 Å, 1 Mn at 2.10 Å
O ×4 at 0.8400 0.5246 0.7650; neighbours 2 B at 1.45 Å, 1 Mn at 2.15 Å
O ×4 at 0.8585 0.3194 0.5667; neighbours 2 B at 1.46 Å, 1 Mn at 2.12 Å
O ×4 at 0.6756 0.3737 0.4266; neighbours 2 B at 1.46 Å, 1 Mn at 2.12 Å
O ×4 at 0.3345 0.0147 0.2628; neighbours 2 B at 1.46 Å, 1 Mn at 2.14 Å
Volume 233.0 Å³ per formula unit, formation energy -5928 kJ/mol

Mn3B7IO13
Space group F-43c (No. 219), 192 atoms in the conventional cell
Cell: a = 12.258 Å
Mn ×24 at 0.0000 0.7500 0.2500; neighbours 4 O at 2.11 Å, 2 I at 3.06 Å
B ×32 at 0.0791 0.5791 0.9209; neighbours 4 O at 1.43–1.68 Å
B ×24 at 0.0000 0.7500 0.0000; neighbours 4 O at 1.47 Å
I ×8 at 0.2500 0.7500 0.7500; neighbours 6 Mn at 3.06 Å
O ×96 at 0.9058 0.9786 0.3204; neighbours 2 B at 1.43–1.47 Å, 1 Mn at 2.11 Å
O ×8 at 0.0000 0.5000 0.5000; neighbours 4 B at 1.68 Å
Volume 230.2 Å³ per formula unit, formation energy -5921 kJ/mol
Same arrangement of atoms: Fe3B7IO13, Mg3B7BrO13, Mg3B7ClO13, Cr3B7IO13

NdB5IO11
Space group P2_1 (No. 4), 72 atoms in the conventional cell
Cell: a = 6.504 Å, b = 14.282 Å, c = 10.549 Å, β = 91.41 °
Nd ×2 at 0.9527 0.2088 0.3376; neighbours 8 O at 2.15–2.75 Å
Nd ×2 at 0.4507 0.2853 0.8364; neighbours 8 O at 2.19–2.75 Å
B ×2 at 0.8993 0.9841 0.4032; neighbours 3 O at 1.35–1.39 Å
B ×2 at 0.4120 0.5137 0.9009; neighbours 3 O at 1.34–1.43 Å
B ×2 at 0.4616 0.1570 0.1776; neighbours 4 O at 1.43–1.51 Å
B ×2 at 0.9645 0.3419 0.6770; neighbours 4 O at 1.43–1.53 Å
B ×2 at 0.4039 0.2406 0.3865; neighbours 3 O at 1.35–1.38 Å
B ×2 at 0.9049 0.2590 0.8856; neighbours 3 O at 1.34–1.38 Å
B ×2 at 0.6579 0.2988 0.5359; neighbours 3 O at 1.34–1.40 Å
B ×2 at 0.1557 0.1954 0.0337; neighbours 3 O at 1.34–1.40 Å
B ×2 at 0.7134 0.8358 0.4295; neighbours 4 O at 1.43–1.50 Å
B ×2 at 0.2181 0.6649 0.9318; neighbours 4 O at 1.44–1.50 Å
I ×2 at 0.9057 0.4774 0.3362; neighbours 3 O at 1.76–1.91 Å
I ×2 at 0.5410 0.0197 0.8293; neighbours 3 O at 1.84–2.44 Å
O ×2 at 0.6072 0.2568 0.4188; neighbours 2 B at 1.38–1.40 Å, 1 Nd at 2.52 Å
O ×2 at 0.1069 0.2392 0.9181; neighbours 2 B at 1.38–1.40 Å, 1 Nd at 2.50 Å
O ×2 at 0.2519 0.2705 0.4622; neighbours 2 B at 1.36–1.49 Å, 1 Nd at 2.48 Å
O ×2 at 0.7527 0.2317 0.9639; neighbours 2 B at 1.36–1.46 Å, 1 Nd at 2.48 Å
O ×2 at 0.6723 0.1927 0.1790; neighbours 2 B at 1.44–1.46 Å, 1 Nd at 2.45 Å
O ×2 at 0.1735 0.3052 0.6794; neighbours 2 B at 1.45 Å, 1 Nd at 2.43 Å
O ×2 at 0.3399 0.1945 0.2816; neighbours 2 B at 1.35–1.47 Å, 1 Nd at 2.61 Å
O ×2 at 0.8429 0.3071 0.7825; neighbours 2 B at 1.34–1.47 Å, 1 Nd at 2.65 Å
O ×2 at 0.8620 0.3050 0.5553; neighbours 2 B at 1.34–1.53 Å, 1 Nd at 2.75 Å
O ×2 at 0.3594 0.1924 0.0567; neighbours 2 B at 1.34–1.51 Å, 1 Nd at 2.75 Å
O ×2 at 0.7616 0.9296 0.4691; neighbours 2 B at 1.39–1.43 Å
O ×2 at 0.2819 0.5710 0.9760; neighbours 2 B at 1.43–1.48 Å, 1 I at 2.44 Å
O ×2 at 0.0037 0.1657 0.1100; neighbours 2 B at 1.36–1.50 Å, 1 Nd at 2.51 Å
O ×2 at 0.5078 0.3276 0.6132; neighbours 2 B at 1.35–1.50 Å, 1 Nd at 2.47 Å
O ×2 at 0.0355 0.9420 0.3249; neighbours 2 B at 1.37–1.43 Å
O ×2 at 0.5376 0.5568 0.8187; neighbours 2 B at 1.35–1.43 Å
O ×2 at 0.9155 0.0764 0.4310; neighbours 1 B at 1.35 Å, 1 Nd at 2.15 Å
O ×2 at 0.4156 0.4221 0.9283; neighbours 1 B at 1.34 Å, 1 Nd at 2.19 Å
O ×2 at 0.0506 0.0626 0.7812; neighbours 1 I at 1.76 Å
O ×2 at 0.6139 0.4620 0.3206; neighbours 2 I at 1.91–2.03 Å
O ×2 at 0.5439 0.1362 0.7559; neighbours 1 I at 1.84 Å, 1 Nd at 2.38 Å
O ×2 at 0.9755 0.3703 0.2598; neighbours 1 I at 1.79 Å, 1 Nd at 2.45 Å
Volume 244.9 Å³ per formula unit, formation energy -4237 kJ/mol

PuB7IO14
Space group P2_1/c (No. 14), 92 atoms in the conventional cell
Cell: a = 8.059 Å, b = 15.970 Å, c = 11.899 Å, β = 127.97 °
Pu ×4 at 0.3818 0.8489 0.6763; neighbours 8 O at 1.80–3.05 Å
B ×4 at 0.7810 0.9154 0.1162; neighbours 3 O at 1.35–1.39 Å
B ×4 at 0.9496 0.8163 0.2995; neighbours 4 O at 1.41–1.55 Å
B ×4 at 0.0377 0.8090 0.7051; neighbours 4 O at 1.43–1.50 Å
B ×4 at 0.6730 0.7679 0.0456; neighbours 4 O at 1.44–1.49 Å
B ×4 at 0.3064 0.7628 0.4199; neighbours 3 O at 1.35–1.37 Å
B ×4 at 0.1986 0.9407 0.8160; neighbours 3 O at 1.35–1.39 Å
B ×4 at 0.8198 0.6952 0.9394; neighbours 3 O at 1.34–1.39 Å
I ×4 at 0.1996 0.5654 0.6082
O ×4 at 0.0501 0.8829 0.7785; neighbours 2 B at 1.35–1.43 Å
O ×4 at 0.1524 0.7890 0.4282; neighbours 2 B at 1.37–1.46 Å, 1 Pu at 2.52 Å
O ×4 at 0.6593 0.7317 0.9292; neighbours 2 B at 1.36–1.44 Å, 1 Pu at 3.05 Å
O ×4 at 0.8798 0.7508 0.6847; neighbours 3 B at 1.47–1.55 Å
O ×4 at 0.0060 0.8257 0.5721; neighbours 2 B at 1.39–1.46 Å, 1 Pu at 2.50 Å
O ×4 at 0.7479 0.9998 0.0810; neighbours 2 B at 1.39 Å
O ×4 at 0.6394 0.8575 0.0245; neighbours 2 B at 1.35–1.45 Å
O ×4 at 0.9646 0.8942 0.2451; neighbours 2 B at 1.37–1.44 Å
O ×4 at 0.5026 0.7686 0.5444; neighbours 2 B at 1.35–1.48 Å, 1 Pu at 2.63 Å
O ×4 at 0.3064 0.9410 0.7616; neighbours 1 B at 1.37 Å, 1 Pu at 2.08 Å
O ×4 at 0.2500 0.7679 0.7933; neighbours 2 B at 1.37–1.50 Å, 1 Pu at 2.56 Å
O ×4 at 0.6603 0.8711 0.7921; neighbours 1 Pu at 1.80 Å
O ×4 at 0.7932 0.6805 0.8186; neighbours 2 B at 1.34–1.41 Å
O ×4 at 0.3297 0.9317 0.5549; neighbours 1 Pu at 1.81 Å
Volume 301.8 Å³ per formula unit, formation energy -5139 kJ/mol

Zn3B7IO13
Space group F-43c (No. 219), 192 atoms in the conventional cell
Cell: a = 12.063 Å
Zn ×24 at 0.2500 0.5000 0.2500; neighbours 4 O at 2.04 Å, 2 I at 3.02 Å
B ×32 at 0.0799 0.4201 0.0799; neighbours 4 O at 1.43–1.67 Å
B ×24 at 0.0000 0.7500 0.5000; neighbours 4 O at 1.46 Å
I ×8 at 0.2500 0.2500 0.2500; neighbours 6 Zn at 3.02 Å
O ×96 at 0.0972 0.4810 0.1800; neighbours 2 B at 1.43–1.46 Å, 1 Zn at 2.04 Å
O ×8 at 0.0000 0.5000 0.0000; neighbours 4 B at 1.67 Å
Volume 219.4 Å³ per formula unit, formation energy -5693 kJ/mol
Same arrangement of atoms: Cr3B7BrO13, Mg3B7ClO13, Mn3B7IO13, Mg3B7BrO13

Zn3B7IO13
Space group Pca2_1 (No. 29), 96 atoms in the conventional cell
Cell: a = 8.568 Å, b = 8.553 Å, c = 12.112 Å
Zn ×4 at 0.7590 0.7513 0.1150; neighbours 4 O at 2.00–2.09 Å, 1 I at 2.75 Å
Zn ×4 at 0.0080 0.0239 0.3441; neighbours 4 O at 2.02–2.09 Å, 1 I at 2.79 Å
Zn ×4 at 0.5075 0.5241 0.3412; neighbours 4 O at 2.04–2.10 Å, 2 I at 2.79–3.26 Å
B ×4 at 0.5939 0.2502 0.0221; neighbours 4 O at 1.44–1.55 Å
B ×4 at 0.7447 0.4031 0.1744; neighbours 4 O at 1.44–1.56 Å
B ×4 at 0.5489 0.2505 0.4963; neighbours 3 O at 1.37 Å
B ×4 at 0.7434 0.2531 0.3477; neighbours 4 O at 1.45–1.49 Å
B ×4 at 1.0000 0.0029 0.0955; neighbours 4 O at 1.46–1.49 Å
B ×4 at 0.7450 0.0979 0.1749; neighbours 4 O at 1.45–1.55 Å
B ×4 at 0.4997 0.5024 0.0947; neighbours 4 O at 1.45–1.49 Å
I ×4 at 0.2428 0.2500 0.3415; neighbours 4 Zn at 2.75–3.26 Å
O ×4 at 0.6652 0.5261 0.1159; neighbours 2 B at 1.44–1.45 Å, 1 Zn at 2.09 Å
O ×4 at 0.5495 0.0902 0.0008; neighbours 2 B at 1.44–1.46 Å, 1 Zn at 2.04 Å
O ×4 at 0.8587 0.3258 0.4203; neighbours 2 B at 1.45 Å, 1 Zn at 2.05 Å
O ×4 at 0.7307 0.2501 0.1057; neighbours 3 B at 1.55 Å
O ×4 at 0.6702 0.3728 0.2799; neighbours 2 B at 1.45 Å, 1 Zn at 2.04 Å
O ×4 at 0.3334 0.0179 0.1141; neighbours 2 B at 1.45 Å, 1 Zn at 2.07 Å
O ×4 at 0.6202 0.1708 0.4120; neighbours 2 B at 1.37–1.49 Å, 1 Zn at 2.09 Å
O ×4 at 0.8210 0.1370 0.2780; neighbours 2 B at 1.45 Å, 1 Zn at 2.03 Å
O ×4 at 0.5412 0.4104 0.4925; neighbours 2 B at 1.37–1.49 Å, 1 Zn at 2.10 Å
O ×4 at 0.9669 0.6627 0.0733; neighbours 2 B at 1.46 Å, 1 Zn at 2.00 Å
O ×4 at 0.9084 0.4427 0.1893; neighbours 2 B at 1.45 Å, 1 Zn at 2.05 Å
O ×4 at 0.5866 0.0427 0.1938; neighbours 2 B at 1.45 Å, 1 Zn at 2.02 Å
O ×4 at 0.0387 0.1698 0.0722; neighbours 2 B at 1.37–1.49 Å, 1 Zn at 2.07 Å
Volume 221.9 Å³ per formula unit, formation energy -5702 kJ/mol

BP4S3I3
Space group Pnma (No. 62), 44 atoms in the conventional cell
Cell: a = 12.340 Å, b = 11.179 Å, c = 8.817 Å
B ×4 at 0.3619 0.7500 0.4618; neighbours 1 P at 1.95 Å, 3 I at 2.21–2.23 Å
P ×4 at 0.3867 0.7500 0.6797; neighbours 1 B at 1.95 Å, 3 S at 2.07 Å
P ×4 at 0.3203 0.7500 0.0231; neighbours 1 S at 2.11 Å, 2 P at 2.26 Å
P ×8 at 0.4770 0.6490 0.9860; neighbours 1 S at 2.11 Å, 2 P at 2.26 Å
S ×4 at 0.2461 0.7500 0.8075; neighbours 2 P at 2.07–2.11 Å
S ×8 at 0.4730 0.6028 0.7537; neighbours 2 P at 2.07–2.11 Å
I ×4 at 0.5270 0.7500 0.3590; neighbours 1 B at 2.23 Å
I ×8 at 0.2719 0.5835 0.4101; neighbours 1 B at 2.21 Å
Volume 304.1 Å³ per formula unit, formation energy -187 kJ/mol

Zr6BI12
Space group R-3 (No. 148), 57 atoms in the conventional cell
Cell: a = 14.447 Å, c = 9.938 Å
Zr ×18 at 0.8131 0.4383 0.4686; neighbours 1 B at 2.32 Å, 5 I at 2.86–3.31 Å
B ×3 at 0.3333 0.6667 0.6667; neighbours 6 Zr at 2.32 Å
I ×18 at 0.0207 0.5857 0.6650; neighbours 3 Zr at 2.91–3.31 Å
I ×18 at 0.8457 0.4611 0.0052; neighbours 2 Zr at 2.86 Å
Volume 598.8 Å³ per formula unit, formation energy -2045 kJ/mol
Same arrangement of atoms: Zr6CI12

Crystal structure (±1.2 kcal/mol per atom)

InBN2
Space group R-3m (No. 166), 12 atoms in the conventional cell
Cell: a = 3.393 Å, c = 14.721 Å
In ×3 at 0.6667 0.3333 0.3333
B ×3 at 0.3333 0.6667 0.1667
N ×6 at 0.3333 0.6667 0.2574
Volume 48.9 Å³ per formula unit, formation energy -34 kcal/mol